## Crystal structures (calculated, from a machine-learned potential, ±1.5 kcal/mol per atom)

### Na2Al8SiS11O48
Space group P1 (No. 1), 210 atoms in the conventional cell
Cell: a = 8.096 Å, b = 14.014 Å, c = 21.396 Å, α = 89.96 °, β = 89.95 °, γ = 89.92 °
Na: neighbours 6 to 8 O at 2.17–3.04 Å
Al: neighbours 6 O at 1.69–2.02 Å
Si: neighbours 4 O at 1.59–1.63 Å
S: neighbours 4 O at 1.44–1.49 Å
O: neighbours 0 to 1 S at 1.44–1.49 Å, 1 Al at 1.69–2.02 Å, 0 to 1 Na at 2.17–3.04 Å, 0 to 1 Si at 1.59–1.63 Å
Volume 809.2 Å³ per formula unit, formation energy -3594 kcal/mol

---

### UCu2Sn
Space group P6_3/mmc (No. 194), 8 atoms in the conventional cell
Cell: a = 4.739 Å, c = 7.764 Å
U ×2 at 0.0000 0.0000 0.0000; neighbours 6 Cu at 2.85 Å, 6 Sn at 3.35 Å, 8 U at 3.88–4.74 Å
Cu ×4 at 0.6667 0.3333 0.3979; neighbours 4 Cu at 2.30–3.16 Å, 4 Sn at 2.73–2.97 Å, 3 U at 2.85 Å
Sn ×2 at 0.6667 0.3333 0.7500; neighbours 8 Cu at 2.73–2.97 Å, 6 U at 3.35 Å
Volume 75.5 Å³ per formula unit, formation energy 0 kcal/mol

---

### Li9Mn7O16
Space group P-1 (No. 2), 32 atoms in the conventional cell
Cell: a = 5.601 Å, b = 6.321 Å, c = 9.268 Å, α = 82.15 °, β = 72.66 °, γ = 63.75 °
Li ×2 at 0.7258 0.2483 0.7830; neighbours 5 O at 1.94–2.15 Å
Li ×2 at 0.7396 0.7526 0.2615; neighbours 5 O at 2.07 Å
Li ×2 at 0.7497 0.9995 0.5017; neighbours 6 O at 2.07–2.18 Å
Li ×2 at 0.7416 0.5078 0.0024; neighbours 6 O at 2.03–2.21 Å
Li ×1 at 0.5000 0.0000 0.0000; neighbours 6 O at 1.98–2.27 Å
Mn ×1 at 0.0000 0.0000 0.0000; neighbours 6 O at 1.89–2.26 Å
Mn ×2 at 0.5035 0.2482 0.2383; neighbours 6 O at 1.91–2.36 Å, 2 Mn at 2.78–2.82 Å
Mn ×1 at 0.0000 0.5000 0.5000; neighbours 6 O at 1.91–2.24 Å, 2 Mn at 2.80 Å
Mn ×2 at 0.9958 0.7526 0.7565; neighbours 6 O at 1.85–2.03 Å, 2 Mn at 2.78–2.82 Å
Mn ×1 at 0.5000 0.5000 0.5000; neighbours 6 O at 1.91–2.22 Å, 2 Mn at 2.80 Å
O ×2 at 0.6434 0.2350 0.0018; neighbours 2 Mn at 1.89–2.10 Å, 4 Li at 1.94–2.06 Å
O ×2 at 0.6383 0.7281 0.4957; neighbours 3 Mn at 1.91–2.36 Å, 3 Li at 2.08 Å
O ×2 at 0.6426 0.9794 0.7435; neighbours 2 Mn at 1.89–1.91 Å, 4 Li at 2.05–2.27 Å
O ×2 at 0.6333 0.4820 0.2497; neighbours 3 Mn at 1.94–2.22 Å, 3 Li at 2.06–2.19 Å
O ×2 at 0.1315 0.4805 0.2471; neighbours 3 Mn at 1.91–2.24 Å, 3 Li at 2.08–2.21 Å
O ×2 at 0.1353 0.9824 0.7446; neighbours 3 Mn at 1.91–2.26 Å, 3 Li at 2.07–2.18 Å
O ×2 at 0.1030 0.2414 0.0348; neighbours 2 Mn at 1.85–1.95 Å, 3 Li at 2.02–2.07 Å
O ×2 at 0.1200 0.7329 0.5270; neighbours 3 Mn at 1.94–2.03 Å, 2 Li at 2.07 Å
Volume 280.9 Å³ per formula unit, formation energy -1604 kcal/mol

---

### K2TlVF6
Space group Fm-3m (No. 225), 40 atoms in the conventional cell
Cell: a = 8.988 Å
K ×8 at 0.2500 0.7500 0.7500; neighbours 12 F at 3.19 Å
Tl ×4 at 0.0000 0.5000 0.0000; neighbours 6 F at 2.57 Å
V ×4 at 0.0000 0.0000 0.0000; neighbours 6 F at 1.93 Å
F ×24 at 0.5000 0.0000 0.7145; neighbours 1 V at 1.93 Å, 1 Tl at 2.57 Å, 4 K at 3.19 Å
Volume 181.5 Å³ per formula unit, formation energy -647 kcal/mol

---

### CuVO2
Space group R-3m (No. 166), 12 atoms in the conventional cell
Cell: a = 3.006 Å, c = 17.160 Å
V ×3 at 0.3333 0.6667 0.6667; neighbours 6 O at 2.01 Å
Cu ×3 at 0.6667 0.3333 0.8333; neighbours 2 O at 1.84 Å
O ×6 at 0.6667 0.3333 0.7261; neighbours 1 Cu at 1.84 Å, 3 V at 2.01 Å
Volume 44.8 Å³ per formula unit, formation energy -172 kcal/mol

---

### K2CuSb
Space group Cmcm (No. 63), 16 atoms in the conventional cell
Cell: a = 10.403 Å, b = 7.868 Å, c = 6.187 Å
K ×8 at 0.1683 0.1533 0.2500; neighbours 7 K at 3.50–4.29 Å, 4 Sb at 3.53–3.63 Å, 4 Cu at 3.59–3.97 Å
Cu ×4 at 0.5000 0.0000 0.0000; neighbours 2 Sb at 2.50 Å, 2 Cu at 3.09 Å, 8 K at 3.59–3.97 Å
Sb ×4 at 0.5000 0.2504 0.2500; neighbours 2 Cu at 2.50 Å, 8 K at 3.53–3.63 Å
Volume 126.6 Å³ per formula unit, formation energy -38 kcal/mol

---

### MgPbCrO3
Space group Cm (No. 8), 12 atoms in the conventional cell
Cell: a = 5.541 Å, b = 5.490 Å, c = 5.743 Å, β = 117.56 °
Mg ×2 at 0.8187 0.0000 0.3501; neighbours 5 O at 1.99–2.06 Å
Cr ×2 at 0.4134 0.0000 0.5427; neighbours 5 O at 1.98–2.14 Å
Pb ×2 at 0.1760 0.0000 0.9628; neighbours 5 O at 2.28–3.02 Å
O ×2 at 0.5868 0.0000 0.9623; neighbours 1 Mg at 1.99 Å, 1 Cr at 2.14 Å, 3 Pb at 2.28–2.79 Å
O ×4 at 0.6275 0.2516 0.4744; neighbours 2 Cr at 1.98 Å, 2 Mg at 2.04–2.06 Å, 1 Pb at 3.02 Å
Volume 77.4 Å³ per formula unit, formation energy -258 kcal/mol

---

### MgMn2O4
Space group I4_1/a (No. 88), 28 atoms in the conventional cell, origin choice 2
Cell: a = 6.038 Å, c = 8.179 Å
Mg ×4 at 0.5000 0.7500 0.6250; neighbours 4 O at 1.98 Å
Mn ×8 at 0.0000 0.5000 0.5000; neighbours 6 O at 1.92–2.22 Å
O ×16 at 0.9685 0.4852 0.7338; neighbours 3 Mn at 1.92–2.22 Å, 1 Mg at 1.98 Å
Volume 74.5 Å³ per formula unit, formation energy -381 kcal/mol